Relaxed crystal structure (calculated, ±0.7 kcal/mol per atom)

LiNiPO4
Space group P31c (No. 159), 42 atoms in the conventional cell
Cell: a = 7.267 Å, c = 9.341 Å
Li ×6 at 0.2055 0.9496 0.2523
Ni ×6 at 0.0603 0.5883 0.4752
P ×2 at 0.0000 0.0000 0.0012
P ×2 at 0.6667 0.3333 0.6734
P ×2 at 0.6667 0.3333 0.2734
O ×6 at 0.8766 0.1060 0.9435
O ×6 at 0.8881 0.3891 0.3221
O ×6 at 0.7088 0.1582 0.6234
O ×2 at 0.6667 0.3333 0.8432
O ×2 at 0.0000 0.0000 0.1644
O ×2 at 0.3333 0.6667 0.6045
Volume 71.2 Å³ per formula unit, formation energy -362 kcal/mol